# Crystal structure (calculated, from a machine-learned potential, ±0.05 eV/atom)

### MnPtN2
Space group Pna2_1 (No. 33), 16 atoms in the conventional cell
Cell: a = 5.137 Å, b = 6.127 Å, c = 5.496 Å
Mn ×4 at 0.0736 0.8955 0.9660
Pt ×4 at 0.1193 0.3419 0.0418
N ×4 at 0.0757 0.8748 0.3015
N ×4 at 0.0772 0.3738 0.4126
Volume 43.2 Å³ per formula unit, formation energy 0.425 eV/atom